## Crystal structure (computed, machine-learned potential, ±0.03 eV/atom)

### Li2Co3NiO8
Space group P6_3mc (No. 186), 28 atoms in the conventional cell
Cell: a = 5.573 Å, c = 9.003 Å
Li ×2; neighbours 4 O at 1.87 Å
Li ×2; neighbours 4 O at 1.70–1.84 Å
Co ×6; neighbours 6 O at 1.84–1.90 Å
Ni ×2; neighbours 6 O at 1.92–1.94 Å
O ×6; neighbours 1 Li at 1.84 Å, 2 Co at 1.90 Å, 1 Ni at 1.94 Å
O ×6; neighbours 1 Li at 1.88 Å, 2 Co at 1.89 Å, 1 Ni at 1.92 Å
O ×2; neighbours 3 Co at 1.84 Å, 1 Li at 1.87 Å
O ×2; neighbours 1 Li at 1.70 Å, 3 Co at 1.86 Å
Volume 121.1 Å³ per formula unit, formation energy -1.382 eV/atom